# Crystal structures (calculated, from a machine-learned potential, ±0.03 eV/atom)

Tb9Al5Se21
Space group R3 (No. 146), 210 atoms in the conventional cell
Cell: a = 17.344 Å, c = 18.999 Å
Tb ×9; neighbours 7 Se at 2.86–3.08 Å
Tb ×9; neighbours 8 Se at 2.85–3.54 Å
Tb ×9; neighbours 8 Se at 2.87–3.79 Å
Tb ×9; neighbours 7 Se at 2.84–3.19 Å
Tb ×9; neighbours 8 Se at 2.86–3.54 Å
Tb ×9; neighbours 7 Se at 2.87–3.04 Å
Al ×9; neighbours 4 Se at 2.35–2.37 Å
Al ×9; neighbours 4 Se at 2.35–2.38 Å
Al ×3; neighbours 6 Se at 2.54–2.60 Å
Al ×3; neighbours 6 Se at 2.44–2.75 Å
Al ×3; neighbours 6 Se at 2.44–2.75 Å
Al ×3; neighbours 6 Se at 2.53–2.60 Å
Se ×9; neighbours 1 Al at 2.35 Å, 3 Tb at 2.86–2.88 Å
Se ×9; neighbours 1 Al at 2.35 Å, 3 Tb at 2.85–2.89 Å
Se ×9; neighbours 1 Al at 2.36 Å, 3 Tb at 2.91–3.19 Å
Se ×9; neighbours 1 Al at 2.36 Å, 3 Tb at 2.87–3.11 Å
Se ×9; neighbours 1 Al at 2.37 Å, 3 Tb at 2.85–3.04 Å
Se ×9; neighbours 1 Al at 2.36 Å, 3 Tb at 2.86–3.14 Å
Se ×9; neighbours 1 Al at 2.35 Å, 3 Tb at 2.95–3.12 Å
Se ×9; neighbours 1 Al at 2.38 Å, 4 Tb at 2.84–3.79 Å
Se ×9; neighbours 1 Al at 2.53 Å, 4 Tb at 2.88–3.54 Å
Se ×9; neighbours 2 Al at 2.60–2.75 Å, 3 Tb at 2.91–2.97 Å
Se ×9; neighbours 1 Al at 2.44 Å, 3 Tb at 2.87–3.00 Å
Se ×9; neighbours 2 Al at 2.60–2.75 Å, 3 Tb at 2.91–2.97 Å
Se ×9; neighbours 1 Al at 2.44 Å, 3 Tb at 2.89–2.98 Å
Se ×9; neighbours 1 Al at 2.54 Å, 4 Tb at 2.86–3.54 Å
Volume 824.9 Å³ per formula unit, formation energy -1.769 eV/atom

---

TlAlSe2
Space group I4/mcm (No. 140), 16 atoms in the conventional cell
Cell: a = 7.980 Å, c = 6.333 Å
Al ×4; neighbours 4 Se at 2.41 Å
Tl ×4; neighbours 8 Se at 3.39 Å
Se ×8; neighbours 2 Al at 2.41 Å, 4 Tl at 3.39 Å
Volume 100.8 Å³ per formula unit, formation energy -0.864 eV/atom


# Crystal structure (±0.03 eV per atom)

### ZnAl2Se4
Space group Fd-3m (No. 227), 56 atoms in the conventional cell, origin choice 2
Cell: a = 10.520 Å
Al ×16 at 0.0000 0.7500 0.7500; neighbours 6 Se at 2.54 Å
Zn ×8 at 0.1250 0.6250 0.1250; neighbours 4 Se at 2.45 Å
Se ×32 at 0.2592 0.4908 0.9908; neighbours 1 Zn at 2.45 Å, 3 Al at 2.54 Å
Volume 145.5 Å³ per formula unit, formation energy -7.19 eV per formula unit
Same arrangement of atoms: ZnTi2O4, FeRh2S4, HgY2O4, MgTi2O4